# Crystal structures (computed, from a machine-learned potential, ±0.04 eV per atom)

UOF4
Space group Fdd2 (No. 43), 96 atoms in the conventional cell
Cell: a = 17.264 Å, b = 18.432 Å, c = 5.095 Å
U ×16 at 0.9476 0.3665 0.6061; neighbours 1 O at 1.79 Å, 5 F at 1.95–2.26 Å
O ×16 at 0.5359 0.2203 0.7513; neighbours 1 U at 1.79 Å
F ×16 at 0.6551 0.4293 0.5240; neighbours 1 U at 2.03 Å
F ×16 at 0.9824 0.4180 0.9364; neighbours 1 U at 2.02 Å
F ×16 at 0.6810 0.2880 0.7001; neighbours 1 U at 1.95 Å
F ×16 at 0.8228 0.3764 0.7315; neighbours 2 U at 2.25 Å
Volume 101.3 Å³ per formula unit, formation energy -19.86 eV per formula unit

---

ZnTeO3
Space group Pbca (No. 61), 40 atoms in the conventional cell
Cell: a = 6.309 Å, b = 12.297 Å, c = 7.296 Å
Zn ×8 at 0.8775 0.0903 0.3898; neighbours 5 O at 1.97–2.22 Å
Te ×8 at 0.9080 0.3565 0.4365; neighbours 3 O at 1.87–1.89 Å
O ×8 at 0.5300 0.4110 0.8459; neighbours 1 Te at 1.89 Å, 2 Zn at 1.97–2.22 Å
O ×8 at 0.6547 0.0656 0.9612; neighbours 1 Te at 1.87 Å, 2 Zn at 2.00–2.08 Å
O ×8 at 0.8034 0.2745 0.0285; neighbours 1 Te at 1.87 Å, 1 Zn at 2.00 Å
Volume 70.8 Å³ per formula unit, formation energy -7.27 eV per formula unit

---

Fe7Ti3O15
Space group Cc (No. 9), 100 atoms in the conventional cell
Cell: a = 9.596 Å, b = 5.048 Å, c = 20.966 Å, β = 94.65 °
Ti ×4 at 0.0438 0.2533 0.9733; neighbours 6 O at 1.84–2.18 Å
Ti ×4 at 0.3443 0.2456 0.8687; neighbours 6 O at 1.85–2.15 Å
Ti ×4 at 0.4472 0.7456 0.6701; neighbours 6 O at 1.87–2.10 Å, 1 Fe at 2.84 Å
Fe ×4 at 0.2514 0.7478 0.9293; neighbours 6 O at 1.94–2.11 Å
Fe ×4 at 0.1467 0.7488 0.7716; neighbours 6 O at 1.95–2.15 Å
Fe ×4 at 0.3516 0.2478 0.7283; neighbours 6 O at 1.95–2.13 Å
Fe ×4 at 0.2459 0.2436 0.5716; neighbours 6 O at 1.94–2.16 Å
Fe ×4 at 0.0527 0.2423 0.8284; neighbours 6 O at 2.04–2.18 Å
Fe ×4 at 0.4517 0.7496 0.5286; neighbours 6 O at 1.98–2.18 Å
Fe ×4 at 0.1574 0.7473 0.6305; neighbours 6 O at 1.99–2.10 Å, 1 Ti at 2.84 Å
O ×4 at 0.1675 0.3947 0.9144; neighbours 2 Ti at 1.92–2.15 Å, 2 Fe at 1.97–2.18 Å
O ×4 at 0.2036 0.9396 0.8502; neighbours 3 Fe at 1.94–2.13 Å, 1 Ti at 2.07 Å
O ×4 at 0.1297 0.9209 0.9886; neighbours 1 Ti at 1.89 Å, 3 Fe at 1.98–2.16 Å
O ×4 at 0.4661 0.1116 0.8129; neighbours 1 Ti at 1.85 Å, 3 Fe at 2.06–2.12 Å
O ×4 at 0.4021 0.0514 0.9437; neighbours 2 Ti at 1.90–2.09 Å, 2 Fe at 2.06–2.11 Å
O ×4 at 0.2725 0.8962 0.7122; neighbours 3 Fe at 1.95–2.10 Å, 1 Ti at 2.10 Å
O ×4 at 0.4263 0.5756 0.8908; neighbours 2 Ti at 1.88–2.18 Å, 2 Fe at 2.04–2.11 Å
O ×4 at 0.3019 0.4430 0.6496; neighbours 3 Fe at 1.95–2.09 Å, 1 Ti at 2.09 Å
O ×4 at 0.2325 0.4014 0.7902; neighbours 3 Fe at 1.96–2.12 Å, 1 Ti at 2.05 Å
O ×4 at 0.0693 0.1011 0.6145; neighbours 1 Ti at 1.87 Å, 3 Fe at 1.99–2.18 Å
O ×4 at 0.4994 0.5504 0.7443; neighbours 1 Ti at 1.88 Å, 3 Fe at 2.04–2.12 Å
O ×4 at 0.3700 0.3799 0.5101; neighbours 3 Fe at 1.95–2.06 Å, 1 Ti at 2.01 Å
O ×4 at 0.0298 0.5773 0.6897; neighbours 1 Ti at 1.88 Å, 3 Fe at 2.01–2.15 Å
O ×4 at 0.3320 0.9021 0.5918; neighbours 3 Fe at 1.94–2.07 Å, 1 Ti at 2.06 Å
O ×4 at 0.1039 0.5641 0.5465; neighbours 1 Ti at 1.84 Å, 3 Fe at 2.02–2.17 Å
Volume 253.1 Å³ per formula unit, formation energy -55.43 eV per formula unit